Relaxed crystal structures (calculated, machine-learned potential, ±0.03 eV/atom)

Ba3Al4Sb6O21
Space group P1 (No. 1), 34 atoms in the conventional cell
Cell: a = 5.182 Å, b = 9.712 Å, c = 11.816 Å, α = 96.15 °, β = 102.62 °, γ = 105.45 °
Ba ×1 at 0.3758 0.5913 0.1704
Ba ×1 at 0.7791 0.4997 0.4988
Ba ×1 at 0.6178 0.4079 0.8296
Al ×1 at 0.3757 0.1398 0.5370
Al ×1 at 0.0713 0.1575 0.9515
Al ×1 at 0.9664 0.8435 0.0482
Al ×1 at 0.6984 0.8609 0.4625
Sb ×1 at 0.1113 0.8259 0.3489
Sb ×1 at 0.5028 0.7547 0.6530
Sb ×1 at 0.3315 0.7240 0.8884
Sb ×1 at 0.7135 0.2733 0.1117
Sb ×1 at 0.0959 0.2455 0.3465
Sb ×1 at 0.9365 0.1740 0.6506
O ×1 at 0.7525 0.4720 0.1464
O ×1 at 0.1023 0.2563 0.5177
O ×1 at 0.9173 0.1810 0.8099
O ×1 at 0.2545 0.4439 0.3460
O ×1 at 0.6998 0.2939 0.6254
O ×1 at 0.4339 0.2097 0.9651
O ×1 at 0.0302 0.3000 0.0484
O ×1 at 0.4342 0.1975 0.3968
O ×1 at 0.2703 0.1264 0.6764
O ×1 at 0.4672 0.8743 0.3233
O ×1 at 0.8386 0.8031 0.6027
O ×1 at 0.6893 0.7014 0.9496
O ×1 at 0.2652 0.7928 0.0344
O ×1 at 0.7794 0.7069 0.3743
O ×1 at 0.4646 0.5566 0.6547
O ×1 at 0.9484 0.0013 0.0016
O ×1 at 0.0523 0.9795 0.4465
O ×1 at 0.6261 0.0211 0.5527
O ×1 at 0.9276 0.8158 0.1889
O ×1 at 0.3272 0.7437 0.4818
O ×1 at 0.1429 0.5248 0.8604
Volume 550.6 Å³ per formula unit, formation energy -2.219 eV/atom

---

Ba3Al2Sb6O21
Space group C2 (No. 5), 64 atoms in the conventional cell
Cell: a = 15.104 Å, b = 5.087 Å, c = 13.754 Å, β = 106.19 °
Ba ×4 at 0.6421 0.0799 0.9005
Ba ×2 at 0.5000 0.0774 0.5000
Al ×4 at 0.7271 0.6281 0.3246
Sb ×4 at 0.3911 0.6314 0.9108
Sb ×4 at 0.6609 0.1346 0.2132
Sb ×4 at 0.7010 0.6383 0.5663
O ×4 at 0.3985 0.7974 0.7735
O ×4 at 0.7222 0.4722 0.1930
O ×4 at 0.4136 0.5154 0.4977
O ×4 at 0.6572 0.5255 0.9833
O ×4 at 0.7747 0.9515 0.2948
O ×4 at 0.8301 0.8018 0.6547
O ×4 at 0.4495 0.3188 0.8684
O ×4 at 0.6794 0.9650 0.0937
O ×4 at 0.3344 0.9633 0.3818
O ×4 at 0.7782 0.3103 0.5570
O ×2 at 0.5000 0.8006 0.0000
Volume 507.4 Å³ per formula unit, formation energy -2.173 eV/atom

---

Ba7Sc6Al2O19
Space group P6_3/mmc (No. 194), 68 atoms in the conventional cell
Cell: a = 5.772 Å, c = 35.205 Å
Ba ×4 at 0.0000 0.0000 0.5535
Ba ×4 at 0.6667 0.3333 0.3929
Ba ×4 at 0.6667 0.3333 0.8277
Ba ×2 at 0.0000 0.0000 0.2500
Sc ×4 at 0.0000 0.0000 0.3517
Sc ×4 at 0.6667 0.3333 0.0050
Sc ×4 at 0.3333 0.6667 0.4212
Al ×4 at 0.6667 0.3333 0.2989
O ×12 at 0.1659 0.8341 0.3877
O ×12 at 0.3361 0.1681 0.1848
O ×2 at 0.6667 0.3333 0.2500
O ×12 at 0.4950 0.5050 0.0381
Volume 507.9 Å³ per formula unit, formation energy -3.565 eV/atom

---

Ba2ScAlO5
Space group Cm (No. 8), 54 atoms in the conventional cell
Cell: a = 10.017 Å, b = 5.750 Å, c = 14.411 Å, β = 90.68 °
Ba ×2 at 0.9875 0.0000 0.2425
Ba ×2 at 0.5183 0.5000 0.7502
Ba ×2 at 0.8390 0.5000 0.8989
Ba ×2 at 0.6723 0.0000 0.0646
Ba ×2 at 0.6615 0.0000 0.4400
Ba ×2 at 0.8353 0.5000 0.6009
Sc ×2 at 0.5009 0.5000 0.5087
Sc ×2 at 0.5090 0.5000 0.9926
Sc ×2 at 0.8304 0.5000 0.3616
Al ×2 at 0.6915 0.0000 0.6558
Al ×2 at 0.6947 0.0000 0.8478
Al ×2 at 0.8484 0.5000 0.1260
O ×4 at 0.9003 0.2406 0.4269
O ×2 at 0.6408 0.5000 0.3906
O ×4 at 0.5951 0.2333 0.5891
O ×2 at 0.8442 0.0000 0.5960
O ×4 at 0.6012 0.2340 0.9146
O ×2 at 0.8499 0.0000 0.9074
O ×4 at 0.9138 0.2492 0.0761
O ×2 at 0.6730 0.5000 0.1108
O ×2 at 0.9174 0.5000 0.2388
O ×4 at 0.7226 0.7859 0.7519
Volume 138.3 Å³ per formula unit, formation energy -3.402 eV/atom